Relaxed crystal structures (computed, machine-learned potential, ±0.05 eV/atom)

### Ca2ZnGa
Space group Fm-3m (No. 225), 16 atoms in the conventional cell
Cell: a = 7.321 Å
Ca ×8; neighbours 4 Zn at 3.17 Å, 4 Ga at 3.17 Å, 6 Ca at 3.66 Å
Zn ×4; neighbours 8 Ca at 3.17 Å
Ga ×4; neighbours 8 Ca at 3.17 Å
Volume 98.1 Å³ per formula unit, formation energy -0.317 eV/atom

### CaGdHg2
Space group Fm-3m (No. 225), 16 atoms in the conventional cell
Cell: a = 7.407 Å
Ca ×4; neighbours 8 Hg at 3.21 Å, 6 Gd at 3.70 Å
Gd ×4; neighbours 8 Hg at 3.21 Å, 6 Ca at 3.70 Å
Hg ×8; neighbours 4 Gd at 3.21 Å, 4 Ca at 3.21 Å
Volume 101.6 Å³ per formula unit, formation energy -0.621 eV/atom

### KCaGdSeO6
Space group F-43m (No. 216), 40 atoms in the conventional cell
Cell: a = 7.986 Å
K ×4; neighbours 12 O at 2.83 Å
Ca ×4; neighbours 12 O at 2.83 Å
Gd ×4; neighbours 6 O at 2.21 Å
Se ×4; neighbours 6 O at 1.78 Å
O ×24; neighbours 1 Se at 1.78 Å, 1 Gd at 2.21 Å, 2 Ca at 2.83 Å, 2 K at 2.83 Å
Volume 127.3 Å³ per formula unit, formation energy -2.253 eV/atom

### KCaGdWO6
Space group F-43m (No. 216), 40 atoms in the conventional cell
Cell: a = 8.276 Å
K ×4; neighbours 12 O at 2.93 Å
Ca ×4; neighbours 12 O at 2.93 Å
Gd ×4; neighbours 6 O at 2.23 Å
W ×4; neighbours 6 O at 1.91 Å
O ×24; neighbours 1 W at 1.91 Å, 1 Gd at 2.23 Å, 2 K at 2.93 Å, 2 Ca at 2.93 Å
Volume 141.7 Å³ per formula unit, formation energy -2.819 eV/atom

### Ca2NiGd2MnO8
Space group Cm (No. 8), 28 atoms in the conventional cell
Cell: a = 11.652 Å, b = 5.220 Å, c = 5.487 Å, β = 90.51 °
Ca ×2; neighbours 9 O at 2.19–3.13 Å
Ca ×2; neighbours 8 O at 2.28–2.64 Å
Gd ×2; neighbours 8 O at 2.27–2.63 Å
Gd ×2; neighbours 9 O at 2.19–3.22 Å
Mn ×2; neighbours 6 O at 1.85–2.05 Å
Ni ×2; neighbours 6 O at 1.96–2.13 Å
O ×4; neighbours 1 Mn at 1.85 Å, 1 Ni at 1.97 Å, 2 Gd at 2.41–2.55 Å, 2 Ca at 2.44–2.68 Å
O ×4; neighbours 1 Mn at 1.85 Å, 1 Ni at 1.96 Å, 2 Gd at 2.39–2.63 Å, 2 Ca at 2.44–2.62 Å
O ×2; neighbours 1 Ni at 2.02 Å, 2 Ca at 2.19–2.32 Å, 2 Gd at 2.65 Å
O ×2; neighbours 1 Mn at 2.05 Å, 3 Gd at 2.27–3.22 Å, 2 Ca at 2.64 Å
O ×2; neighbours 1 Mn at 1.91 Å, 3 Ca at 2.28–3.13 Å, 2 Gd at 2.63 Å
O ×2; neighbours 1 Ni at 2.13 Å, 2 Gd at 2.19–2.27 Å, 2 Ca at 2.66 Å
Volume 166.9 Å³ per formula unit, formation energy -2.908 eV/atom

### SrCaGdNbO6
Space group P-4n2 (No. 118), 20 atoms in the conventional cell
Cell: a = 5.735 Å, c = 8.415 Å
Sr ×2; neighbours 12 O at 2.63–3.31 Å
Ca ×2; neighbours 8 O at 2.46–2.87 Å
Gd ×2; neighbours 6 O at 2.22–2.26 Å
Nb ×2; neighbours 6 O at 1.98 Å
O ×4; neighbours 1 Nb at 1.99 Å, 1 Gd at 2.22 Å, 2 Ca at 2.87 Å, 2 Sr at 2.87 Å
O ×8; neighbours 1 Nb at 1.98 Å, 1 Gd at 2.26 Å, 1 Ca at 2.46 Å, 2 Sr at 2.63–3.31 Å
Volume 138.4 Å³ per formula unit, formation energy -3.317 eV/atom